Reaction energies between solids at 0 K (calculated)

Sb2S3 + 3 Cs2S = 2 Cs3SbS3
Formation energies (eV): Sb2S3 -1.53; Cs2S -3.74; Cs3SbS3 -8.26.
ΔE = 2×(-8.26) − 1×(-1.53) − 3×(-3.74) = -3.77 ± 0.3 eV

MnSe + Cs2Se = Cs2MnSe2
Formation energies (eV): MnSe -1.915; Cs2Se -3.876; Cs2MnSe2 -6.659.
ΔE = 1×(-6.659) − 1×(-1.915) − 1×(-3.876) ≈ -0.87 ± 0.15 eV

2 GeSe2 + K2Se = K2Ge2Se5
Formation energies (eV): GeSe2 -0.97; K2Se -3.84; K2Ge2Se5 -7.21.
ΔE = 1×(-7.21) − 2×(-0.97) − 1×(-3.84) = -1.43 ± 0.3 eV

TiO2 + I2O5 = TiI2O7
Formation energies (eV): TiO2 -9.83; I2O5 -1.75; TiI2O7 -11.78.
ΔE = 1×(-11.78) − 1×(-9.83) − 1×(-1.75) = -0.20 ± 0.17 eV

CuO + Sm2O3 = CuSm2O4
Formation energies (eV): CuO -1.609; Sm2O3 -18.840; CuSm2O4 -20.685.
ΔE = 1×(-20.685) − 1×(-1.609) − 1×(-18.840) ≈ -0.24 ± 0.12 eV

CaS + SrS = SrCaS2
Formation energies (eV): CaS -4.93; SrS -4.97; SrCaS2 -9.78.
ΔE = 1×(-9.78) − 1×(-4.93) − 1×(-4.97) = 0.12 ± 0.09 eV

UO3 + 3 CdO = Cd3UO6
Formation energies (eV): UO3 -12.879; CdO -2.662; Cd3UO6 -21.258.
ΔE = 1×(-21.258) − 1×(-12.879) − 3×(-2.662) ≈ -0.39 ± 0.17 eV

MnF4 + 3 CsF = Cs3MnF7
Formation energies (eV): MnF4 -11.490; CsF -5.755; Cs3MnF7 -31.726.
ΔE = 1×(-31.726) − 1×(-11.490) − 3×(-5.755) ≈ -2.97 ± 0.08 eV

3 MnO + 8 MgO = Mg8Mn3O11
Formation energies (eV): MnO -4.084; MgO -6.257; Mg8Mn3O11 -62.000.
ΔE = 1×(-62.000) − 3×(-4.084) − 8×(-6.257) ≈ 0.31 ± 0.4 eV

KF + 3 DyF3 = KDy3F10
Formation energies (eV): KF -5.888; DyF3 -17.613; KDy3F10 -59.180.
ΔE = 1×(-59.180) − 1×(-5.888) − 3×(-17.613) ≈ -0.45 ± 0.1 eV

---

Lowest-energy products of mixtures of solids, 0 K

6 Sb2S3 + 12 Eu -> 8 Sb + 9 EuS + Eu3Sb4S9   -5203 ± 130 kJ/mol
Gd2S3 + Sb2S3: no products of lower energy found
Tl2Te + Ru: no products of lower energy found
CF4 + TaF5: no products of lower energy found
GeF4 + 2 Sn -> Ge + 2 SnF2   -128 ± 13 kJ/mol
CF4 + 4 Li -> C + 4 LiF   -1516 ± 17 kJ/mol

---

Polymorphs of Li5SbS4 (±6 kJ/mol)

A) Cmc2_1, 179.2 Å³ per formula unit, energy above the lowest 0.0 kJ/mol; a = 7.483 Å, b = 12.317 Å, c = 7.779 Å
   Li: 4 S at 2.39–2.75 Å
   Sb: 3 S at 2.42–2.44 Å
   S: 4 to 8 Li at 2.39–2.75 Å, 0 to 1 Sb at 2.42–2.44 Å

B) Pbca, 186.5 Å³ per formula unit, energy above the lowest 25.5 kJ/mol; a = 10.847 Å, b = 11.612 Å, c = 11.847 Å
   Li: 4 S at 2.32–2.63 Å
   Sb: 4 S at 2.48–2.90 Å
   S: 5 Li at 2.32–2.63 Å, 1 Sb at 2.48–2.90 Å

C) Imm2, 184.0 Å³ per formula unit, energy above the lowest 24.2 kJ/mol; a = 7.081 Å, b = 13.131 Å, c = 3.958 Å
   Li: 4 S at 2.43–2.66 Å
   Sb: 4 S at 2.47–2.80 Å
   S: 4 to 6 Li at 2.43–2.66 Å, 1 Sb at 2.47–2.80 Å

D) P4_2/nmc, 191.1 Å³ per formula unit, energy above the lowest 81.4 kJ/mol; a = 16.107 Å, c = 5.894 Å
   Li: 4 S at 2.37–2.61 Å
   Sb: 4 S at 2.58–2.64 Å
   S: 4 to 6 Li at 2.37–2.61 Å, 1 Sb at 2.58–2.64 Å

E) Pbca, 182.9 Å³ per formula unit, energy above the lowest 11.6 kJ/mol; a = 9.574 Å, b = 12.108 Å, c = 12.624 Å
   Li: 4 S at 2.34–2.63 Å
   Sb: 4 S at 2.43–2.91 Å
   S: 5 Li at 2.34–2.63 Å, 1 Sb at 2.43–2.91 Å

F) Pbca, 197.0 Å³ per formula unit, energy above the lowest 50.3 kJ/mol; a = 5.968 Å, b = 17.706 Å, c = 14.915 Å
   Li: 3 to 5 S at 2.27–2.68 Å
   Sb: 3 S at 2.43–2.48 Å
   S: 4 to 5 Li at 2.27–2.68 Å, 0 to 1 Sb at 2.43–2.48 Å

G) Pmmn, 188.9 Å³ per formula unit, energy above the lowest 55.3 kJ/mol; a = 7.595 Å, b = 9.224 Å, c = 5.392 Å
   Li: 4 S at 2.38–2.95 Å
   Sb: 4 S at 2.43–2.72 Å
   S: 5 Li at 2.38–2.95 Å, 1 Sb at 2.43–2.72 Å